## Relaxed crystal structures (calculated, ±0.05 eV/atom)

### Hf6Ni7Ga16
Space group Fm-3m (No. 225), 116 atoms in the conventional cell
Cell: a = 11.951 Å
Hf ×24; neighbours 8 Ga at 2.75–3.03 Å, 5 Ni at 3.07–3.68 Å, 4 Hf at 3.25 Å
Ga ×32; neighbours 4 Ni at 2.49–2.62 Å, 6 Ga at 2.70–2.87 Å, 3 Hf at 3.03 Å
Ga ×32; neighbours 3 Ni at 2.44 Å, 6 Ga at 2.70–2.99 Å, 3 Hf at 2.75 Å
Ni ×4; neighbours 8 Ga at 2.49 Å, 6 Hf at 3.68 Å
Ni ×24; neighbours 8 Ga at 2.44–2.62 Å, 4 Hf at 3.07 Å
Volume 426.7 Å³ per formula unit, formation energy -0.540 eV/atom

---

### HfNiGa2
Space group I4mm (No. 107), 80 atoms in the conventional cell
Cell: a = 12.209 Å, c = 8.050 Å
Hf ×2; neighbours 4 Ni at 2.65 Å, 8 Ga at 2.90–3.00 Å, 5 Hf at 3.58–3.65 Å
Hf ×2; neighbours 4 Ni at 2.89 Å, 8 Ga at 2.91–2.92 Å, 5 Hf at 3.53–3.58 Å
Hf ×8; neighbours 4 Ni at 2.68–2.80 Å, 10 Ga at 2.83–3.31 Å, 5 Hf at 3.63–4.34 Å
Hf ×8; neighbours 5 Ni at 2.78–3.40 Å, 9 Ga at 2.80–3.10 Å, 3 Hf at 3.53–3.63 Å
Ga ×8; neighbours 3 Ni at 2.45–2.59 Å, 3 Ga at 2.74–2.98 Å, 5 Hf at 2.84–3.10 Å
Ga ×8; neighbours 3 Ni at 2.41–2.48 Å, 6 Ga at 2.65–2.98 Å, 4 Hf at 2.98–3.31 Å
Ga ×8; neighbours 3 Ni at 2.48–2.58 Å, 2 Ga at 2.79 Å, 6 Hf at 2.80–3.09 Å
Ga ×16; neighbours 3 Ni at 2.51–2.53 Å, 3 Ga at 2.65–2.79 Å, 4 Hf at 2.81–2.83 Å
Ni ×8; neighbours 5 Ga at 2.45–2.58 Å, 5 Hf at 2.68–2.89 Å
Ni ×4; neighbours 8 Ga at 2.46–2.51 Å, 4 Hf at 3.20–3.40 Å
Ni ×8; neighbours 6 Ga at 2.41–2.59 Å, 4 Hf at 2.65–3.00 Å
Volume 60.0 Å³ per formula unit, formation energy -0.619 eV/atom

---

### GaHfPS2O12
Space group Cc (No. 9), 204 atoms in the conventional cell
Cell: a = 14.721 Å, b = 8.498 Å, c = 22.041 Å, β = 90.70 °
Hf ×4; neighbours 6 O at 1.99–2.09 Å
Hf ×4; neighbours 6 O at 1.99–2.09 Å
Hf ×4; neighbours 6 O at 1.95–2.13 Å
Ga ×4; neighbours 6 O at 1.85–2.08 Å
Ga ×4; neighbours 6 O at 1.85–2.04 Å
Ga ×4; neighbours 6 O at 1.84–2.03 Å
P ×4; neighbours 4 O at 1.51–1.54 Å
P ×4; neighbours 4 O at 1.50–1.54 Å
P ×4; neighbours 4 O at 1.51–1.53 Å
S ×4; neighbours 4 O at 1.45–1.47 Å
S ×4; neighbours 4 O at 1.45–1.48 Å
S ×4; neighbours 4 O at 1.44–1.48 Å
S ×4; neighbours 4 O at 1.45–1.48 Å
S ×4; neighbours 4 O at 1.45–1.48 Å
S ×4; neighbours 4 O at 1.45–1.48 Å
O ×4; neighbours 1 S at 1.46 Å, 1 Ga at 2.02 Å
O ×4; neighbours 1 P at 1.52 Å, 1 Ga at 1.85 Å
O ×4; neighbours 1 S at 1.45 Å, 1 Ga at 2.08 Å
O ×4; neighbours 1 S at 1.47 Å, 1 Hf at 2.09 Å
O ×4; neighbours 1 S at 1.48 Å, 1 Hf at 2.09 Å
O ×4; neighbours 1 P at 1.53 Å, 1 Hf at 2.00 Å
O ×4; neighbours 1 P at 1.52 Å, 1 Ga at 1.85 Å
O ×4; neighbours 1 S at 1.46 Å, 1 Ga at 2.04 Å
O ×4; neighbours 1 S at 1.46 Å, 1 Ga at 2.04 Å
O ×4; neighbours 1 P at 1.53 Å, 1 Hf at 1.99 Å
O ×4; neighbours 1 S at 1.47 Å, 1 Hf at 2.09 Å
O ×4; neighbours 1 S at 1.47 Å, 1 Hf at 2.09 Å
O ×4; neighbours 1 S at 1.45 Å, 1 Ga at 1.98 Å
O ×4; neighbours 1 P at 1.51 Å, 1 Ga at 1.86 Å
O ×4; neighbours 1 S at 1.45 Å, 1 Ga at 2.03 Å
O ×4; neighbours 1 S at 1.46 Å, 1 Hf at 2.13 Å
O ×4; neighbours 1 S at 1.47 Å, 1 Hf at 2.07 Å
O ×4; neighbours 1 P at 1.53 Å, 1 Hf at 1.95 Å
O ×4; neighbours 1 S at 1.45 Å, 1 Ga at 1.98 Å
O ×4; neighbours 1 S at 1.45 Å, 1 Ga at 2.03 Å
O ×4; neighbours 1 P at 1.51 Å, 1 Ga at 1.85 Å
O ×4; neighbours 1 P at 1.54 Å, 1 Hf at 1.99 Å
O ×4; neighbours 1 S at 1.48 Å, 1 Hf at 2.06 Å
O ×4; neighbours 1 S at 1.48 Å, 1 Hf at 2.07 Å
O ×4; neighbours 1 S at 1.45 Å, 1 Ga at 1.99 Å
O ×4; neighbours 1 S at 1.45 Å, 1 Ga at 1.99 Å
O ×4; neighbours 1 P at 1.51 Å, 1 Ga at 1.86 Å
O ×4; neighbours 1 S at 1.48 Å, 1 Hf at 2.06 Å
O ×4; neighbours 1 P at 1.53 Å, 1 Hf at 2.00 Å
O ×4; neighbours 1 S at 1.48 Å, 1 Hf at 2.05 Å
O ×4; neighbours 1 P at 1.50 Å, 1 Ga at 1.84 Å
O ×4; neighbours 1 S at 1.45 Å, 1 Ga at 1.98 Å
O ×4; neighbours 1 S at 1.44 Å, 1 Ga at 2.02 Å
O ×4; neighbours 1 S at 1.47 Å, 1 Hf at 2.09 Å
O ×4; neighbours 1 P at 1.54 Å, 1 Hf at 1.96 Å
O ×4; neighbours 1 S at 1.48 Å, 1 Hf at 2.07 Å
Volume 229.7 Å³ per formula unit, formation energy -2.268 eV/atom

---

### Ga2Hf2SiS5O24
Space group P1 (No. 1), 102 atoms in the conventional cell
Cell: a = 8.450 Å, b = 8.488 Å, c = 22.171 Å, α = 89.82 °, β = 89.80 °, γ = 60.21 °
Hf: neighbours 6 O at 1.87–2.21 Å
Ga: neighbours 6 O at 1.77–2.08 Å
Si: neighbours 4 O at 1.58–1.64 Å
S: neighbours 4 O at 1.45–1.48 Å
O: neighbours 0 to 1 S at 1.45–1.48 Å, 0 to 1 Ga at 1.77–2.08 Å, 0 to 1 Hf at 1.87–2.21 Å, 0 to 1 Si at 1.58–1.64 Å
Volume 460.0 Å³ per formula unit, formation energy -2.164 eV/atom

---

### Hf3Pd2PtGa3
Space group P-6 (No. 174), 18 atoms in the conventional cell
Cell: a = 7.097 Å, c = 6.950 Å
Hf ×3; neighbours 3 Pd at 2.76–2.85 Å, 2 Pt at 2.82 Å, 6 Ga at 2.93–3.13 Å, 6 Hf at 3.48–4.02 Å
Hf ×3; neighbours 2 Pt at 2.75 Å, 3 Pd at 2.84 Å, 6 Ga at 2.93–3.14 Å, 6 Hf at 3.49–3.99 Å
Ga ×6; neighbours 3 Pd at 2.57–2.63 Å, 1 Pt at 2.66 Å, 6 Hf at 2.93–3.14 Å
Pd ×1; neighbours 6 Ga at 2.57 Å, 3 Hf at 2.85 Å, 2 Pd at 3.47 Å
Pd ×1; neighbours 6 Ga at 2.57 Å, 3 Hf at 2.84 Å, 2 Pd at 3.47 Å
Pd ×2; neighbours 3 Ga at 2.63 Å, 6 Hf at 2.76–2.84 Å, 1 Pd at 2.99 Å
Pt ×2; neighbours 3 Ga at 2.66 Å, 6 Hf at 2.75–2.82 Å, 1 Pt at 3.00 Å
Volume 151.6 Å³ per formula unit, formation energy -0.901 eV/atom

---

### HfPtGa
Space group P-62c (No. 190), 18 atoms in the conventional cell
Cell: a = 7.077 Å, c = 7.028 Å
Hf ×6; neighbours 5 Pt at 2.77–2.84 Å, 6 Ga at 2.95–3.13 Å, 6 Hf at 3.51–4.00 Å
Ga ×6; neighbours 4 Pt at 2.58–2.64 Å, 6 Hf at 2.95–3.13 Å
Pt ×4; neighbours 3 Ga at 2.64 Å, 6 Hf at 2.77–2.84 Å, 1 Pt at 3.04 Å
Pt ×2; neighbours 6 Ga at 2.58 Å, 3 Hf at 2.82 Å
Volume 50.8 Å³ per formula unit, formation energy -1.049 eV/atom

---

### HfRh2Ga
Space group I4/mmm (No. 139), 8 atoms in the conventional cell
Cell: a = 4.211 Å, c = 6.800 Å
Hf ×2; neighbours 8 Rh at 2.71 Å, 6 Ga at 2.98–3.40 Å, 4 Hf at 4.21 Å
Ga ×2; neighbours 8 Rh at 2.71 Å, 6 Hf at 2.98–3.40 Å
Rh ×4; neighbours 4 Ga at 2.71 Å, 4 Hf at 2.71 Å, 6 Rh at 2.98–3.40 Å
Volume 60.3 Å³ per formula unit, formation energy -1.005 eV/atom

---

### Hf2Ti3Ga3
Space group P6_3/mcm (No. 193), 16 atoms in the conventional cell
Cell: a = 7.733 Å, c = 5.614 Å
Hf ×4; neighbours 6 Ga at 2.78 Å, 2 Hf at 2.81 Å, 6 Ti at 3.32 Å
Ti ×6; neighbours 5 Ga at 2.62–3.03 Å, 6 Ti at 3.21–3.36 Å, 4 Hf at 3.32 Å
Ga ×6; neighbours 5 Ti at 2.62–3.03 Å, 4 Hf at 2.78 Å
Volume 145.4 Å³ per formula unit, formation energy -0.378 eV/atom